## Relaxed crystal structures (calculated, machine-learned potential, ±3 kJ/mol per atom)

### TeOF2
Space group P2_1 (No. 4), 16 atoms in the conventional cell
Cell: a = 5.268 Å, b = 8.188 Å, c = 5.517 Å, β = 97.27 °
Te ×2 at 0.0146 0.8556 0.8533; neighbours 2 O at 1.90 Å, 2 F at 1.93–2.03 Å
Te ×2 at 0.6232 0.0914 0.4510; neighbours 2 O at 1.91 Å, 2 F at 1.92–2.04 Å
O ×2 at 0.2004 0.3953 0.4465; neighbours 2 Te at 1.91 Å
O ×2 at 0.8849 0.1469 0.2535; neighbours 2 Te at 1.90 Å
F ×2 at 0.1389 0.6748 0.2535; neighbours 1 Te at 2.04 Å
F ×2 at 0.4948 0.9481 0.1889; neighbours 1 Te at 1.92 Å
F ×2 at 0.2776 0.2309 0.0742; neighbours 1 Te at 1.93 Å
F ×2 at 0.7031 0.4285 0.3406; neighbours 1 Te at 2.03 Å
Volume 59.0 Å³ per formula unit, formation energy -688 kJ/mol

### K3AlI6
Space group Fm-3m (No. 225), 40 atoms in the conventional cell
Cell: a = 11.907 Å
K ×8 at 0.2500 0.7500 0.2500; neighbours 12 I at 4.22 Å
K ×4 at 0.5000 0.5000 0.5000; neighbours 6 I at 3.23 Å
Al ×4 at 0.0000 0.0000 0.0000; neighbours 6 I at 2.72 Å
I ×24 at 0.2286 0.5000 0.5000; neighbours 1 Al at 2.72 Å, 5 K at 3.23–4.22 Å
Volume 422.0 Å³ per formula unit, formation energy -1167 kJ/mol

* * *

## Relaxed crystal structures (±5 kJ/mol per atom)

### TlCu3Sc2S5
Space group Cmcm (No. 63), 44 atoms in the conventional cell
Cell: a = 3.773 Å, b = 13.654 Å, c = 15.603 Å
Sc ×8 at 0.0000 0.3077 0.5945
Tl ×4 at 0.0000 0.4301 0.2500
Cu ×8 at 0.0000 0.0824 0.5422
Cu ×4 at 0.0000 0.1446 0.2500
S ×4 at 0.5000 0.2447 0.2500
S ×8 at 0.0000 0.3237 0.0698
S ×8 at 0.0000 0.0660 0.1140
Volume 200.9 Å³ per formula unit, formation energy -1307 kJ/mol

### DyZr
Space group P-6m2 (No. 187), 2 atoms in the conventional cell
Cell: a = 3.358 Å, c = 5.364 Å
Dy ×1 at 0.3333 0.6667 0.5000
Zr ×1 at 0.0000 0.0000 0.0000
Volume 52.4 Å³ per formula unit, formation energy 19 kJ/mol
Same arrangement of atoms: CrRu, CaLa, SmHf, ReIr

### RbAl3P6O20
Space group C222_1 (No. 20), 120 atoms in the conventional cell
Cell: a = 9.848 Å, b = 12.854 Å, c = 11.900 Å
Rb ×4 at 0.0227 0.0000 0.5000
Al ×4 at 0.0000 0.7490 0.7500
Al ×4 at 0.0000 0.2066 0.7500
Al ×4 at 0.3673 0.0000 0.0000
P ×8 at 0.0536 0.2936 0.9892
P ×8 at 0.7296 0.1352 0.1823
P ×8 at 0.7359 0.9317 0.2765
O ×8 at 0.7465 0.0081 0.6126
O ×8 at 0.7005 0.1647 0.0549
O ×8 at 0.8727 0.3522 0.2131
O ×8 at 0.1214 0.1439 0.2978
O ×8 at 0.0350 0.3899 0.5162
O ×8 at 0.6884 0.9844 0.8162
O ×8 at 0.9253 0.7480 0.6045
O ×8 at 0.0119 0.2101 0.9078
O ×8 at 0.1364 0.6922 0.2581
O ×8 at 0.8719 0.1025 0.7633
Volume 376.6 Å³ per formula unit, formation energy -8179 kJ/mol

### K3Cu8S6
Space group C2/m (No. 12), 34 atoms in the conventional cell
Cell: a = 17.170 Å, b = 3.809 Å, c = 9.771 Å, β = 105.29 °
K ×4 at 0.3083 0.0000 0.2044
K ×2 at 0.0000 0.5000 0.5000
Cu ×4 at 0.4859 0.0000 0.8579
Cu ×4 at 0.3004 0.0000 0.5791
Cu ×4 at 0.0904 0.0000 0.0289
Cu ×4 at 0.0991 0.0000 0.2907
S ×4 at 0.1537 0.5000 0.1528
S ×4 at 0.1584 0.0000 0.5237
S ×4 at 0.4577 0.5000 0.2088
Volume 308.2 Å³ per formula unit, formation energy -1052 kJ/mol